# Crystal structures (calculated, machine-learned potential, ±1.2 kcal/mol per atom)

### KTcCl3
Space group C2/c (No. 15), 40 atoms in the conventional cell
Cell: a = 8.220 Å, b = 13.880 Å, c = 8.562 Å, β = 93.25 °
K ×8 at 0.5405 0.1671 0.4910; neighbours 9 Cl at 3.06–3.74 Å
Tc ×8 at 0.0932 0.0496 0.6762; neighbours 1 Tc at 2.04 Å, 4 Cl at 2.39–2.42 Å
Cl ×8 at 0.3144 0.9839 0.8356; neighbours 1 Tc at 2.39 Å, 3 K at 3.06–3.74 Å
Cl ×8 at 0.2188 0.2052 0.7112; neighbours 1 Tc at 2.40 Å, 4 K at 3.18–3.38 Å
Cl ×8 at 0.0522 0.8922 0.5590; neighbours 2 Tc at 2.42 Å, 2 K at 3.18–3.50 Å
Volume 121.9 Å³ per formula unit, formation energy -159 kcal/mol

---

### Na4ZnCdSi4O12
Space group C2 (No. 5), 44 atoms in the conventional cell
Cell: a = 7.087 Å, b = 7.508 Å, c = 11.362 Å, β = 107.53 °
Na ×4 at 0.8505 0.5191 0.6474; neighbours 6 O at 2.25–3.02 Å
Na ×4 at 0.1871 0.2553 0.8357; neighbours 5 O at 2.28–2.54 Å
Zn ×2 at 0.0000 0.2355 0.5000; neighbours 4 O at 1.93–1.95 Å
Cd ×2 at 0.0000 0.4872 0.0000; neighbours 4 O at 2.15 Å
Si ×4 at 0.3713 0.4609 0.6655; neighbours 4 O at 1.59–1.66 Å
Si ×4 at 0.2080 0.7192 0.8272; neighbours 4 O at 1.60–1.66 Å
O ×4 at 0.2339 0.3837 0.5377; neighbours 1 Si at 1.59 Å, 1 Zn at 1.93 Å, 2 Na at 2.25–3.02 Å
O ×4 at 0.2174 0.6630 0.9642; neighbours 1 Si at 1.60 Å, 1 Cd at 2.16 Å, 1 Na at 2.28 Å
O ×4 at 0.2270 0.5417 0.7441; neighbours 2 Si at 1.66 Å, 2 Na at 2.44–2.57 Å
O ×4 at 0.9811 0.7914 0.7537; neighbours 2 Si at 1.66 Å, 2 Na at 2.41–2.54 Å
O ×4 at 0.0315 0.1037 0.6526; neighbours 1 Si at 1.60 Å, 1 Zn at 1.95 Å, 2 Na at 2.34–2.37 Å
O ×4 at 0.8723 0.3638 0.8233; neighbours 1 Si at 1.60 Å, 1 Cd at 2.15 Å, 2 Na at 2.28–2.34 Å
Volume 288.2 Å³ per formula unit, formation energy -1336 kcal/mol

---

### TbSn3
Space group Pm-3m (No. 221), 4 atoms in the conventional cell
Cell: a = 4.637 Å
Tb ×1 at 0.0000 0.0000 0.0000; neighbours 12 Sn at 3.28 Å, 6 Tb at 4.64 Å
Sn ×3 at 0.0000 0.5000 0.5000; neighbours 8 Sn at 3.28 Å, 4 Tb at 3.28 Å
Volume 99.7 Å³ per formula unit, formation energy -49 kcal/mol
Same arrangement of atoms: PrPb3, LuAl3, CeSn3, CsLa3

---

### Ta2WIr
Space group Imm2 (No. 44), 8 atoms in the conventional cell
Cell: a = 3.326 Å, b = 4.388 Å, c = 8.952 Å
Ta ×2 at 0.0000 0.5000 0.9967; neighbours 4 W at 2.74–3.18 Å, 4 Ir at 2.75 Å, 6 Ta at 2.81–3.33 Å
Ta ×2 at 0.5000 0.5000 0.2497; neighbours 4 W at 2.75 Å, 4 Ir at 2.79–3.13 Å, 6 Ta at 2.81–3.33 Å
Ir ×2 at 0.5000 0.0000 1.0000; neighbours 8 Ta at 2.75–3.13 Å, 4 W at 2.81–3.11 Å, 2 Ir at 3.33 Å
W ×2 at 0.0000 0.0000 0.2536; neighbours 8 Ta at 2.74–3.18 Å, 4 Ir at 2.81–3.11 Å, 2 W at 3.33 Å
Volume 65.3 Å³ per formula unit, formation energy -22 kcal/mol

---

### HCl
Space group Cmc2_1 (No. 36), 8 atoms in the conventional cell
Cell: a = 5.735 Å, b = 4.972 Å, c = 5.286 Å
H ×4 at 0.0000 0.5739 0.3277; neighbours 1 Cl at 1.29 Å
Cl ×4 at 0.0000 0.7549 0.5023; neighbours 1 H at 1.29 Å
Volume 37.7 Å³ per formula unit, formation energy -29 kcal/mol

---

### K2Be2Zn2Si3O11
Space group Imma (No. 74), 80 atoms in the conventional cell
Cell: a = 6.733 Å, b = 9.613 Å, c = 14.902 Å
K ×4 at 0.0000 0.7500 0.6375; neighbours 11 O at 2.80–3.41 Å
K ×4 at 0.5000 0.7500 0.4495; neighbours 13 O at 2.61–3.48 Å
Be ×8 at 0.1745 0.5000 0.5000; neighbours 4 O at 1.59–1.68 Å
Zn ×8 at 0.2500 0.0997 0.7500; neighbours 4 O at 1.93–2.00 Å
Si ×8 at 0.0000 0.9095 0.8654; neighbours 4 O at 1.59–1.65 Å
Si ×4 at 0.0000 0.2500 0.5976; neighbours 4 O at 1.62 Å
O ×8 at 0.0000 0.6115 0.4642; neighbours 1 Si at 1.62 Å, 2 Be at 1.68 Å, 1 K at 2.91 Å
O ×16 at 0.8004 0.9341 0.9208; neighbours 1 Be at 1.59 Å, 1 Si at 1.59 Å, 3 K at 2.82–3.35 Å
O ×4 at 0.5000 0.7500 0.6748; neighbours 2 Si at 1.65 Å, 4 K at 2.80–3.41 Å
O ×8 at 0.5000 0.9912 0.2756; neighbours 1 Si at 1.65 Å, 2 Zn at 1.93 Å, 2 K at 3.23–3.48 Å
O ×8 at 0.8023 0.7500 0.3394; neighbours 1 Si at 1.63 Å, 2 Zn at 2.00 Å, 1 K at 2.61 Å
Volume 241.1 Å³ per formula unit, formation energy -1296 kcal/mol

---

### CaCr2F12
Space group P-1 (No. 2), 15 atoms in the conventional cell
Cell: a = 4.947 Å, b = 4.954 Å, c = 9.377 Å, α = 94.81 °, β = 95.28 °, γ = 118.95 °
Ca ×1 at 0.5000 0.5000 0.0000; neighbours 6 F at 2.24–2.27 Å
Cr ×2 at 0.0744 0.7513 0.7279; neighbours 6 F at 1.69–1.84 Å
F ×2 at 0.7545 0.7327 0.6353; neighbours 1 Cr at 1.69 Å
F ×2 at 0.5984 0.2027 0.1447; neighbours 1 Cr at 1.83 Å, 1 Ca at 2.27 Å
F ×2 at 0.3215 0.0002 0.6232; neighbours 1 Cr at 1.72 Å
F ×2 at 0.1769 0.5050 0.1519; neighbours 1 Cr at 1.84 Å, 1 Ca at 2.24 Å
F ×2 at 0.0711 0.4363 0.6377; neighbours 1 Cr at 1.70 Å
F ×2 at 0.8858 0.9233 0.1469; neighbours 1 Cr at 1.83 Å, 1 Ca at 2.26 Å
Volume 198.1 Å³ per formula unit, formation energy -870 kcal/mol

---

### TiP2O9
Space group P2_1/c (No. 14), 48 atoms in the conventional cell
Cell: a = 8.567 Å, b = 5.228 Å, c = 15.163 Å, β = 109.60 °
Ti ×4 at 0.3088 0.7580 0.5401; neighbours 6 O at 1.79–2.18 Å
P ×4 at 0.5225 0.2602 0.6276; neighbours 4 O at 1.45–1.58 Å
P ×4 at 0.9370 0.7361 0.5666; neighbours 3 O at 1.47 Å
O ×4 at 0.5723 0.2692 0.5364; neighbours 1 P at 1.58 Å, 1 Ti at 1.79 Å
O ×4 at 0.4308 0.9986 0.6199; neighbours 1 P at 1.56 Å, 1 Ti at 1.81 Å
O ×4 at 0.3802 0.4640 0.6063; neighbours 1 P at 1.57 Å, 1 Ti at 1.83 Å
O ×4 at 0.6610 0.2985 0.7135; neighbours 1 P at 1.45 Å
O ×4 at 0.8104 0.9358 0.5504; neighbours 1 P at 1.47 Å, 1 Ti at 2.13 Å
O ×4 at 0.8913 0.4634 0.5577; neighbours 1 P at 1.47 Å, 1 Ti at 2.18 Å
O ×4 at 0.1113 0.8134 0.5894; neighbours 1 P at 1.47 Å, 1 Ti at 2.09 Å
O ×4 at 0.9279 0.6956 0.7447; neighbours 1 O at 1.21 Å
O ×4 at 0.1775 0.2986 0.7314; neighbours 1 O at 1.21 Å
Volume 159.9 Å³ per formula unit, formation energy -571 kcal/mol

---

# Crystal structures (±1.5 kcal/mol per atom)

### Th2Ta2O9
Space group C222_1 (No. 20), 104 atoms in the conventional cell
Cell: a = 11.592 Å, b = 15.432 Å, c = 7.381 Å
Th ×4; neighbours 9 O at 2.31–2.71 Å
Th ×4; neighbours 10 O at 2.35–2.72 Å
Th ×8; neighbours 9 O at 2.21–2.79 Å
Ta ×4; neighbours 6 O at 1.91–2.11 Å
Ta ×4; neighbours 6 O at 1.96–2.02 Å
Ta ×8; neighbours 6 O at 1.90–2.21 Å
O ×4; neighbours 1 Ta at 2.11 Å, 2 Th at 2.23 Å
O ×4; neighbours 3 Ta at 2.03–2.21 Å
O ×4; neighbours 2 Ta at 2.02 Å, 2 Th at 2.79 Å
O ×4; neighbours 2 Ta at 1.91 Å, 1 Th at 2.71 Å
O ×8; neighbours 2 Ta at 1.96–2.07 Å, 2 Th at 2.72–2.79 Å
O ×8; neighbours 3 Th at 2.21–2.35 Å
O ×8; neighbours 1 Ta at 1.97 Å, 3 Th at 2.43–2.76 Å
O ×8; neighbours 1 Ta at 1.92 Å, 2 Th at 2.31–2.40 Å
O ×8; neighbours 1 Ta at 1.90 Å, 2 Th at 2.36–2.48 Å
O ×8; neighbours 1 Ta at 1.93 Å, 3 Th at 2.41–2.70 Å
O ×8; neighbours 2 Ta at 1.96–1.98 Å, 1 Th at 2.78 Å
Volume 165.0 Å³ per formula unit, formation energy -1081 kcal/mol

### UTl
Space group P-6m2 (No. 187), 2 atoms in the conventional cell
Cell: a = 3.131 Å, c = 5.602 Å
U ×1; neighbours 6 U at 3.13 Å, 6 Tl at 3.33 Å
Tl ×1; neighbours 6 Tl at 3.13 Å, 6 U at 3.33 Å
Volume 47.6 Å³ per formula unit, formation energy 1 kcal/mol

### Cr3FeAs4
Space group Pm (No. 6), 8 atoms in the conventional cell
Cell: a = 5.557 Å, b = 3.453 Å, c = 6.156 Å, β = 90.18 °
Cr ×1; neighbours 6 As at 2.41–2.54 Å, 2 Fe at 2.83–2.86 Å, 4 Cr at 3.01–3.45 Å
Cr ×1; neighbours 6 As at 2.41–2.55 Å, 4 Cr at 2.84–3.45 Å, 2 Fe at 3.01 Å
Cr ×1; neighbours 6 As at 2.42–2.59 Å, 6 Cr at 2.84–3.45 Å
Fe ×1; neighbours 6 As at 2.40–2.56 Å, 4 Cr at 2.83–3.01 Å, 2 Fe at 3.45 Å
As ×1; neighbours 5 Cr at 2.41–2.51 Å, 1 Fe at 2.56 Å
As ×1; neighbours 1 Fe at 2.40 Å, 5 Cr at 2.49–2.54 Å
As ×1; neighbours 4 Cr at 2.42–2.55 Å, 2 Fe at 2.46 Å
As ×1; neighbours 4 Cr at 2.41–2.59 Å, 2 Fe at 2.48 Å
Volume 118.1 Å³ per formula unit, formation energy -46 kcal/mol

### ErMn2Si2
Space group I4/mmm (No. 139), 10 atoms in the conventional cell
Cell: a = 3.871 Å, c = 10.383 Å
Er ×2; neighbours 8 Si at 2.99 Å, 8 Mn at 3.24 Å, 4 Er at 3.87 Å
Mn ×4; neighbours 4 Si at 2.38 Å, 4 Mn at 2.74 Å, 4 Er at 3.24 Å
Si ×4; neighbours 4 Mn at 2.38 Å, 1 Si at 2.41 Å, 4 Er at 2.99 Å
Volume 77.8 Å³ per formula unit, formation energy -75 kcal/mol